Crystal structures (computed, ±5 kJ/mol per atom)

### Hg2C3NI5
Space group P1 (No. 1), 22 atoms in the conventional cell
Cell: a = 7.248 Å, b = 10.978 Å, c = 10.983 Å, α = 111.46 °, β = 103.32 °, γ = 103.00 °
Hg ×1 at 0.4445 0.2329 0.1014; neighbours 3 I at 2.69–2.95 Å
Hg ×1 at 0.6661 0.8426 0.7009; neighbours 3 I at 2.58–3.50 Å
Hg ×1 at 0.1676 0.7033 0.8417; neighbours 4 I at 2.58–3.70 Å
Hg ×1 at 0.9452 0.1002 0.2323; neighbours 3 I at 2.69–2.95 Å
C ×1 at 0.6110 0.3042 0.7370; neighbours 1 C at 1.21 Å, 1 N at 1.30 Å
C ×1 at 0.1095 0.7342 0.3029; neighbours 1 C at 1.21 Å, 1 N at 1.30 Å
C ×1 at 0.5072 0.2168 0.8975; neighbours 1 N at 1.17 Å
C ×1 at 0.0076 0.8958 0.2156; neighbours 1 N at 1.17 Å
C ×1 at 0.6499 0.3486 0.6564; neighbours 1 C at 1.21 Å, 1 I at 1.99 Å
C ×1 at 0.1478 0.6536 0.3477; neighbours 1 C at 1.21 Å, 1 I at 1.99 Å
I ×1 at 0.6766 0.4184 0.5155; neighbours 1 C at 1.99 Å
I ×1 at 0.1749 0.5134 0.4186; neighbours 1 C at 1.99 Å
I ×1 at 0.0032 0.1608 0.0203; neighbours 2 Hg at 2.74–2.95 Å
I ×1 at 0.1586 0.8613 0.7141; neighbours 2 Hg at 2.60–3.50 Å
I ×1 at 0.6599 0.7161 0.8599; neighbours 2 Hg at 2.60–3.50 Å
I ×1 at 0.5039 0.0203 0.1609; neighbours 3 Hg at 2.74–3.70 Å
I ×1 at 0.6064 0.5114 0.2454; neighbours 1 Hg at 2.69 Å
I ×1 at 0.6596 0.9620 0.5376; neighbours 1 Hg at 2.58 Å
I ×1 at 0.1647 0.5409 0.9620; neighbours 1 Hg at 2.58 Å
I ×1 at 0.1081 0.2433 0.5111; neighbours 1 Hg at 2.69 Å
N ×1 at 0.5590 0.2577 0.8221; neighbours 2 C at 1.17–1.30 Å
N ×1 at 0.0585 0.8198 0.2564; neighbours 2 C at 1.17–1.30 Å
Volume 371.9 Å³ per formula unit, formation energy 367 kJ/mol

### HgC6N4I2
Space group P-1 (No. 2), 52 atoms in the conventional cell
Cell: a = 6.938 Å, b = 8.213 Å, c = 15.451 Å, α = 89.90 °, β = 89.95 °, γ = 78.87 °
Hg ×2 at 0.0018 0.4448 0.3475; neighbours 2 N at 2.10–2.83 Å, 2 I at 2.58–3.42 Å
Hg ×2 at 0.0015 0.9451 0.1521; neighbours 2 N at 2.10–2.83 Å, 2 I at 2.58–3.42 Å
C ×2 at 0.4684 0.6677 0.2839; neighbours 1 N at 1.29 Å, 1 C at 1.47 Å, 1 I at 2.11 Å
C ×2 at 0.6671 0.2050 0.2118; neighbours 2 C at 1.35–1.47 Å, 1 N at 1.44 Å
C ×2 at 0.3329 0.2952 0.7120; neighbours 2 C at 1.35–1.47 Å, 1 N at 1.44 Å
C ×2 at 0.5316 0.8321 0.7839; neighbours 1 N at 1.29 Å, 1 C at 1.47 Å, 1 I at 2.11 Å
C ×2 at 0.6387 0.7543 0.1085; neighbours 2 N at 1.16–1.35 Å
C ×2 at 0.6391 0.2535 0.3913; neighbours 2 N at 1.16–1.35 Å
C ×2 at 0.5434 0.5050 0.1653; neighbours 2 N at 1.40–1.48 Å, 2 C at 1.43–1.63 Å
C ×2 at 0.7765 0.9979 0.3151; neighbours 2 N at 1.39–1.51 Å, 2 C at 1.45–1.63 Å
C ×2 at 0.2236 0.5017 0.8154; neighbours 2 N at 1.39–1.51 Å, 2 C at 1.45–1.63 Å
C ×2 at 0.4565 0.9955 0.6654; neighbours 2 N at 1.40–1.48 Å, 2 C at 1.43–1.63 Å
C ×2 at 0.6823 0.3549 0.1801; neighbours 3 C at 1.35–1.45 Å
C ×2 at 0.6823 0.8545 0.3197; neighbours 3 C at 1.35–1.45 Å
I ×2 at 0.2562 0.2582 0.1208; neighbours 1 C at 2.11 Å, 1 Hg at 3.42 Å
I ×2 at 0.2562 0.7575 0.3793; neighbours 1 C at 2.11 Å, 1 Hg at 3.42 Å
I ×2 at 0.1658 0.2466 0.4673; neighbours 1 Hg at 2.58 Å
I ×2 at 0.1659 0.7470 0.0325; neighbours 1 Hg at 2.58 Å
N ×2 at 0.4042 0.5786 0.2264; neighbours 2 C at 1.29–1.40 Å
N ×2 at 0.8311 0.0890 0.2466; neighbours 2 C at 1.39–1.44 Å, 1 Hg at 2.10 Å
N ×2 at 0.1689 0.4109 0.7469; neighbours 2 C at 1.39–1.44 Å, 1 Hg at 2.10 Å
N ×2 at 0.5957 0.9216 0.7264; neighbours 2 C at 1.29–1.40 Å
N ×2 at 0.6262 0.8966 0.0993; neighbours 1 C at 1.16 Å, 1 Hg at 2.83 Å
N ×2 at 0.6267 0.3957 0.4004; neighbours 1 C at 1.16 Å, 1 Hg at 2.83 Å
N ×2 at 0.6670 0.5874 0.1087; neighbours 3 C at 1.35–1.51 Å
N ×2 at 0.6672 0.0866 0.3911; neighbours 3 C at 1.35–1.51 Å
Volume 216.0 Å³ per formula unit, formation energy 934 kJ/mol

### HgCNI3
Space group P2_1/c (No. 14), 24 atoms in the conventional cell
Cell: a = 7.114 Å, b = 6.847 Å, c = 17.069 Å, β = 104.44 °
Hg ×4 at 0.3435 0.5073 0.3172; neighbours 2 I at 2.58–2.60 Å, 1 N at 2.76 Å
C ×4 at 0.8391 0.2740 0.4036; neighbours 1 N at 1.16 Å, 1 I at 2.02 Å
I ×4 at 0.1762 0.2326 0.2212; neighbours 1 Hg at 2.58 Å
I ×4 at 0.1149 0.2534 0.4712; neighbours 1 C at 2.02 Å
I ×4 at 0.5776 0.2970 0.0816; neighbours 1 Hg at 2.60 Å
N ×4 at 0.6802 0.2913 0.3654; neighbours 1 C at 1.16 Å, 1 Hg at 2.76 Å
Volume 201.3 Å³ per formula unit, formation energy 91 kJ/mol

### KHgC3N3O3
Space group Pnma (No. 62), 44 atoms in the conventional cell
Cell: a = 10.293 Å, b = 3.907 Å, c = 17.298 Å
K ×4 at 0.9094 0.7500 0.1622; neighbours 5 O at 2.74–2.80 Å, 3 N at 2.90–2.96 Å
Hg ×4 at 0.3506 0.7500 0.9638; neighbours 4 N at 2.10–2.47 Å
C ×4 at 0.1186 0.2500 0.0343; neighbours 1 N at 1.19 Å, 1 O at 1.20 Å
C ×4 at 0.6276 0.2500 0.8703; neighbours 1 O at 1.18 Å, 1 N at 1.21 Å
C ×4 at 0.1181 0.2500 0.2977; neighbours 1 O at 1.19 Å, 1 N at 1.20 Å
N ×4 at 0.2016 0.2500 0.3464; neighbours 1 C at 1.20 Å, 1 Hg at 2.10 Å, 2 K at 2.90 Å
N ×4 at 0.7884 0.7500 0.0071; neighbours 1 C at 1.19 Å, 2 Hg at 2.47 Å, 1 K at 2.96 Å
N ×4 at 0.9408 0.7500 0.4271; neighbours 1 C at 1.21 Å, 1 Hg at 2.10 Å
O ×4 at 0.0393 0.2500 0.2477; neighbours 1 C at 1.19 Å, 2 K at 2.79 Å
O ×4 at 0.8100 0.7500 0.3128; neighbours 1 C at 1.18 Å, 1 K at 2.80 Å
O ×4 at 0.4760 0.7500 0.5748; neighbours 1 C at 1.20 Å, 2 K at 2.74 Å
Volume 173.9 Å³ per formula unit, formation energy -653 kJ/mol

### KHgC3N3S3
Space group P2_1/m (No. 11), 22 atoms in the conventional cell
Cell: a = 10.837 Å, b = 3.979 Å, c = 11.204 Å, β = 114.94 °
K ×2 at 0.7126 0.2500 0.0934; neighbours 7 N at 2.88–2.96 Å, 1 S at 3.50 Å
Hg ×2 at 0.7242 0.7500 0.6455; neighbours 4 S at 2.41–2.74 Å
C ×2 at 0.5276 0.7500 0.7833; neighbours 1 N at 1.17 Å, 1 S at 1.67 Å
C ×2 at 0.9705 0.2500 0.8591; neighbours 1 N at 1.17 Å, 1 S at 1.67 Å
C ×2 at 0.2005 0.2500 0.5975; neighbours 1 N at 1.17 Å, 1 S at 1.67 Å
S ×2 at 0.8064 0.2500 0.8305; neighbours 1 C at 1.67 Å, 2 Hg at 2.74 Å, 1 K at 3.50 Å
S ×2 at 0.8979 0.7500 0.5644; neighbours 1 C at 1.67 Å, 1 Hg at 2.41 Å
S ×2 at 0.4883 0.7500 0.6221; neighbours 1 C at 1.67 Å, 1 Hg at 2.46 Å
N ×2 at 0.9146 0.7500 0.1209; neighbours 1 C at 1.17 Å, 2 K at 2.88 Å
N ×2 at 0.7369 0.7500 0.2885; neighbours 1 C at 1.17 Å, 2 K at 2.88 Å
N ×2 at 0.5554 0.7500 0.8959; neighbours 1 C at 1.17 Å, 3 K at 2.93–2.96 Å
Volume 219.1 Å³ per formula unit, formation energy -19 kJ/mol

### KHgC3N3S3
Space group P2_1/c (No. 14), 44 atoms in the conventional cell
Cell: a = 11.828 Å, b = 3.974 Å, c = 21.719 Å, β = 121.08 °
K ×4 at 0.5961 0.2072 0.1914; neighbours 7 N at 2.85–2.97 Å, 1 S at 3.53 Å
Hg ×4 at 0.1460 0.7058 0.9607; neighbours 4 S at 2.41–2.76 Å
C ×4 at 0.9038 0.7559 0.3024; neighbours 1 N at 1.17 Å, 1 S at 1.67 Å
C ×4 at 0.6415 0.7565 0.5568; neighbours 1 N at 1.17 Å, 1 S at 1.67 Å
C ×4 at 0.2845 0.7310 0.1274; neighbours 1 N at 1.17 Å, 1 S at 1.67 Å
S ×4 at 0.3321 0.2882 0.5112; neighbours 1 C at 1.67 Å, 2 Hg at 2.72–2.76 Å, 1 K at 3.53 Å
S ×4 at 0.8762 0.2673 0.4336; neighbours 1 C at 1.67 Å, 1 Hg at 2.45 Å
S ×4 at 0.0621 0.8516 0.3337; neighbours 1 C at 1.67 Å, 1 Hg at 2.41 Å
N ×4 at 0.6031 0.2938 0.8298; neighbours 1 C at 1.17 Å, 3 K at 2.93–2.97 Å
N ×4 at 0.7918 0.6944 0.2770; neighbours 1 C at 1.17 Å, 2 K at 2.85–2.92 Å
N ×4 at 0.3764 0.2938 0.8956; neighbours 1 C at 1.17 Å, 2 K at 2.87 Å
Volume 218.6 Å³ per formula unit, formation energy -19 kJ/mol

### Hg2MnC6N6S6
Space group P2_1/c (No. 14), 168 atoms in the conventional cell
Cell: a = 11.490 Å, b = 13.934 Å, c = 20.658 Å, β = 101.01 °
Mn ×4 at 0.4585 0.2212 0.9897; neighbours 5 N at 2.07–2.20 Å
Mn ×4 at 0.1573 0.7601 0.8172; neighbours 6 N at 1.95–1.98 Å
Hg ×4 at 0.8385 0.0476 0.4348; neighbours 3 S at 2.40–2.88 Å, 1 N at 2.59 Å
Hg ×4 at 0.6468 0.6397 0.7711; neighbours 4 S at 2.46–2.70 Å
Hg ×4 at 0.3159 0.4186 0.7219; neighbours 5 S at 2.42–3.16 Å
Hg ×4 at 0.0575 0.6156 0.5569; neighbours 4 S at 2.47–2.77 Å
C ×4 at 0.9393 0.6871 0.0075; neighbours 1 N at 1.17 Å, 1 S at 1.66 Å
C ×4 at 0.3975 0.7680 0.7685; neighbours 1 N at 1.16 Å, 1 S at 1.67 Å
C ×4 at 0.4545 0.1096 0.6017; neighbours 1 N at 1.16 Å, 1 S at 1.66 Å
C ×4 at 0.4492 0.0609 0.1068; neighbours 1 N at 1.16 Å, 1 S at 1.67 Å
C ×4 at 0.0976 0.9044 0.2140; neighbours 1 N at 1.16 Å, 1 S at 1.66 Å
C ×4 at 0.3056 0.7399 0.5693; neighbours 1 N at 1.17 Å, 1 S at 1.65 Å
C ×4 at 0.3086 0.1450 0.3691; neighbours 1 N at 1.16 Å, 1 S at 1.66 Å
C ×4 at 0.0937 0.9147 0.7058; neighbours 1 N at 1.16 Å, 1 S at 1.67 Å
C ×4 at 0.1872 0.5936 0.4322; neighbours 1 N at 1.16 Å, 1 S at 1.66 Å
C ×4 at 0.7663 0.1103 0.5702; neighbours 1 N at 1.16 Å, 1 S at 1.67 Å
C ×4 at 0.3055 0.1044 0.8704; neighbours 1 N at 1.17 Å, 1 S at 1.66 Å
C ×4 at 0.8980 0.7596 0.8429; neighbours 1 N at 1.16 Å, 1 S at 1.67 Å
S ×4 at 0.7623 0.7661 0.8601; neighbours 1 C at 1.67 Å, 2 Hg at 2.70–2.76 Å
S ×4 at 0.2063 0.7606 0.6154; neighbours 1 C at 1.65 Å, 2 Hg at 2.77–2.88 Å
S ×4 at 0.4253 0.9777 0.1606; neighbours 1 C at 1.67 Å, 1 Hg at 2.43 Å
S ×4 at 0.1211 0.2811 0.4623; neighbours 1 C at 1.66 Å, 1 Hg at 2.48 Å
S ×4 at 0.7949 0.5986 0.1899; neighbours 1 C at 1.66 Å, 1 Hg at 2.42 Å
S ×4 at 0.5010 0.7251 0.2221; neighbours 1 C at 1.67 Å, 2 Hg at 2.59–2.97 Å
S ×4 at 0.0586 0.4973 0.1506; neighbours 1 C at 1.67 Å, 1 Hg at 2.41 Å
S ×4 at 0.5531 0.5269 0.8414; neighbours 1 C at 1.66 Å, 1 Hg at 2.52 Å
S ×4 at 0.1873 0.5230 0.4972; neighbours 1 C at 1.66 Å, 1 Hg at 2.47 Å
S ×4 at 0.0660 0.5065 0.6602; neighbours 1 C at 1.66 Å, 2 Hg at 2.61–3.16 Å
S ×4 at 0.7871 0.5907 0.7009; neighbours 1 C at 1.66 Å, 1 Hg at 2.46 Å
S ×4 at 0.7106 0.0296 0.5131; neighbours 1 C at 1.67 Å, 1 Hg at 2.40 Å
N ×4 at 0.9803 0.8803 0.4863; neighbours 1 C at 1.17 Å, 1 Hg at 2.59 Å
N ×4 at 0.4651 0.3817 0.5686; neighbours 1 C at 1.16 Å, 1 Mn at 2.16 Å
N ×4 at 0.1141 0.8569 0.7470; neighbours 1 C at 1.16 Å, 1 Mn at 1.97 Å
N ×4 at 0.6818 0.2351 0.2039; neighbours 1 C at 1.16 Å, 1 Mn at 1.98 Å
N ×4 at 0.6236 0.2251 0.9630; neighbours 1 C at 1.17 Å, 1 Mn at 2.07 Å
N ×4 at 0.0060 0.2429 0.1672; neighbours 1 C at 1.16 Å, 1 Mn at 1.96 Å
N ×4 at 0.5428 0.8330 0.4390; neighbours 1 C at 1.16 Å, 1 Mn at 2.15 Å
N ×4 at 0.1872 0.8591 0.8859; neighbours 1 C at 1.16 Å, 1 Mn at 1.96 Å
N ×4 at 0.6243 0.8216 0.5874; neighbours 1 C at 1.16 Å, 1 Mn at 2.20 Å
N ×4 at 0.7971 0.1643 0.6129; neighbours 1 C at 1.16 Å, 1 Mn at 1.96 Å
N ×4 at 0.8794 0.3432 0.2475; neighbours 1 C at 1.16 Å, 1 Mn at 1.95 Å
N ×4 at 0.3681 0.3854 0.4215; neighbours 1 C at 1.17 Å, 1 Mn at 2.17 Å
Volume 405.8 Å³ per formula unit, formation energy 360 kJ/mol

### HgC2N2
Space group I-42d (No. 122), 40 atoms in the conventional cell
Cell: a = 9.585 Å, c = 8.767 Å
Hg ×8 at 0.2500 0.7045 0.3750; neighbours 2 C at 2.03 Å, 2 N at 2.71 Å
C ×16 at 0.6949 0.9580 0.5820; neighbours 1 N at 1.16 Å, 1 Hg at 2.03 Å
N ×16 at 0.3044 0.9225 0.5625; neighbours 1 C at 1.16 Å, 1 Hg at 2.71 Å
Volume 100.7 Å³ per formula unit, formation energy 261 kJ/mol